Relaxed crystal structure (computed, ±0.03 eV per atom)

CoNiSe2
Space group P-3m1 (No. 164), 4 atoms in the conventional cell
Cell: a = 3.620 Å, c = 5.302 Å
Co ×1; neighbours 6 Se at 2.45 Å
Ni ×1; neighbours 6 Se at 2.50 Å
Se ×2; neighbours 3 Co at 2.45 Å, 3 Ni at 2.50 Å
Volume 60.2 Å³ per formula unit, formation energy -1.37 eV per formula unit